## Crystal structures (calculated, from a machine-learned potential, ±0.05 eV/atom)

TbScSi2
Space group Amm2 (No. 38), 8 atoms in the conventional cell
Cell: a = 3.745 Å, b = 4.128 Å, c = 10.206 Å
Tb ×2; neighbours 7 Si at 2.85–3.05 Å, 6 Sc at 3.42–3.58 Å, 4 Tb at 3.74–4.13 Å
Sc ×2; neighbours 7 Si at 2.85–3.02 Å, 6 Tb at 3.42–3.58 Å, 4 Sc at 3.74–4.13 Å
Si ×2; neighbours 2 Si at 2.46 Å, 3 Tb at 2.85–3.05 Å, 4 Sc at 2.85 Å
Si ×2; neighbours 2 Si at 2.46 Å, 4 Tb at 2.86 Å, 3 Sc at 2.91–3.02 Å
Volume 78.9 Å³ per formula unit, formation energy -0.834 eV/atom

Tb2Sc3Si4
Space group Pnma (No. 62), 36 atoms in the conventional cell
Cell: a = 7.052 Å, b = 13.919 Å, c = 7.363 Å
Tb ×8; neighbours 7 Si at 2.92–3.28 Å, 7 Sc at 3.40–3.88 Å, 4 Tb at 3.69–4.29 Å
Sc ×4; neighbours 6 Si at 2.76–3.00 Å, 4 Sc at 3.20 Å, 4 Tb at 3.40 Å
Sc ×8; neighbours 6 Si at 2.72–2.85 Å, 5 Sc at 3.20–3.69 Å, 5 Tb at 3.50–3.88 Å
Si ×4; neighbours 1 Si at 2.54 Å, 6 Sc at 2.73–3.00 Å, 2 Tb at 3.05 Å
Si ×4; neighbours 1 Si at 2.54 Å, 4 Sc at 2.80–2.85 Å, 4 Tb at 2.96–3.02 Å
Si ×8; neighbours 1 Si at 2.53 Å, 4 Sc at 2.72–2.95 Å, 4 Tb at 2.92–3.28 Å
Volume 180.7 Å³ per formula unit, formation energy -0.882 eV/atom

ScV5Si5
Space group C2/m (No. 12), 44 atoms in the conventional cell
Cell: a = 17.796 Å, b = 4.922 Å, c = 7.587 Å, β = 115.23 °
Sc ×4; neighbours 7 Si at 2.64–2.78 Å, 10 V at 2.98–3.50 Å
V ×8; neighbours 6 Si at 2.44–2.61 Å, 6 V at 2.45–3.25 Å, 2 Sc at 3.09–3.27 Å
V ×4; neighbours 7 Si at 2.37–2.75 Å, 2 Sc at 2.98 Å, 6 V at 3.01–3.45 Å
V ×4; neighbours 7 Si at 2.40–2.74 Å, 6 V at 2.94–3.20 Å, 2 Sc at 3.06–3.50 Å
V ×4; neighbours 7 Si at 2.56–2.83 Å, 8 V at 2.94–3.45 Å, 2 Sc at 3.02 Å
Si ×4; neighbours 6 V at 2.43–2.66 Å, 3 Sc at 2.74–2.78 Å
Si ×4; neighbours 8 V at 2.46–2.83 Å, 1 Sc at 2.71 Å
Si ×4; neighbours 2 Si at 2.42–2.50 Å, 6 V at 2.50–2.72 Å, 2 Sc at 2.75 Å
Si ×4; neighbours 1 Si at 2.39 Å, 6 V at 2.40–2.75 Å, 1 Sc at 2.64 Å
Si ×4; neighbours 7 V at 2.37–2.74 Å, 1 Si at 2.46 Å
Volume 150.3 Å³ per formula unit, formation energy -0.600 eV/atom

ScV4Si3
Space group Amm2 (No. 38), 32 atoms in the conventional cell
Cell: a = 4.934 Å, b = 12.378 Å, c = 7.414 Å
Sc ×4; neighbours 5 Si at 2.57–2.74 Å, 1 Sc at 2.89 Å, 9 V at 3.03–3.18 Å
V ×8; neighbours 6 V at 2.46–3.10 Å, 6 Si at 2.52–2.57 Å, 2 Sc at 3.06–3.18 Å
V ×2; neighbours 5 Si at 2.47–2.65 Å, 8 V at 3.00–3.07 Å, 2 Sc at 3.13 Å
V ×4; neighbours 5 Si at 2.49–2.70 Å, 8 V at 3.01–3.30 Å, 2 Sc at 3.03 Å
V ×2; neighbours 5 Si at 2.51–2.66 Å, 6 V at 2.95–3.30 Å, 4 Sc at 3.09 Å
Si ×4; neighbours 7 V at 2.48–2.70 Å, 2 Sc at 2.57–2.66 Å
Si ×2; neighbours 7 V at 2.47–2.66 Å, 2 Sc at 2.60 Å
Si ×4; neighbours 7 V at 2.51–2.58 Å, 2 Sc at 2.74 Å
Si ×2; neighbours 9 V at 2.49–2.65 Å
Volume 113.2 Å³ per formula unit, formation energy -0.569 eV/atom

* * *

## G3Sc2Si3O12, G = Mg, Ca and Sr, space group Ia-3d (No. 230) (±0.7 kcal/mol per atom)

compound	a (Å)	volume per formula unit (Å³)	energy of formation (kcal/mol)
Mg3Sc2Si3O12	11.804	205.6	-1542
Ca3Sc2Si3O12	12.202	227.1	-1662
Sr3Sc2Si3O12	12.493	243.7	-1641

* * *

## ScXSi, X = Co, Rh and Ir, space group Pnma (No. 62) (±0.05 eV per atom)

ScCoSi: a 6.382 Å; b 3.962 Å; c 6.924 Å; volume per formula unit 43.8 Å³; formation energy -2.57 eV per formula unit. ScRhSi: a 6.450 Å; b 4.032 Å; c 7.242 Å; volume per formula unit 47.1 Å³; formation energy -3.38 eV per formula unit. ScIrSi: a 6.407 Å; b 4.033 Å; c 7.288 Å; volume per formula unit 47.1 Å³; formation energy -3.47 eV per formula unit.

* * *

## Crystal structure (±0.7 kcal/mol per atom)

### Na2Sc4SiS5O24
Space group P1 (No. 1), 108 atoms in the conventional cell
Cell: a = 8.709 Å, b = 8.717 Å, c = 22.592 Å, α = 90.11 °, β = 90.07 °, γ = 119.91 °
Na: neighbours 5 to 6 O at 2.24–2.95 Å
Sc: neighbours 6 O at 1.86–2.30 Å
Si: neighbours 4 O at 1.59–1.64 Å
S: neighbours 4 O at 1.44–1.48 Å
O: neighbours 0 to 1 Si at 1.59–1.64 Å, 1 Sc at 1.86–2.30 Å, 0 to 1 S at 1.44–1.48 Å, 0 to 1 Na at 2.24–2.95 Å
Volume 495.6 Å³ per formula unit, formation energy -2086 kcal/mol